Reaction energies between solids at 0 K (computed, machine-learned potential)

2 SbF3 + RbF ⟶ RbSb2F7
Formation energies (kJ/mol): SbF3 -933.3; RbF -557.6; RbSb2F7 -2509.6.
ΔE = 1×(-2509.6) − 2×(-933.3) − 1×(-557.6) ≈ -85 ± 7 kJ/mol

CaI2 + SrI2 ⟶ SrCaI4
Formation energies (kJ/mol): CaI2 -537.3; SrI2 -567.8; SrCaI4 -1098.5.
ΔE = 1×(-1098.5) − 1×(-537.3) − 1×(-567.8) ≈ 7 ± 4 kJ/mol

CdS + 2 Tm2S3 ⟶ CdTm4S7
Formation energies (kJ/mol): CdS -154.5; Tm2S3 -1140.9; CdTm4S7 -2403.3.
ΔE = 1×(-2403.3) − 1×(-154.5) − 2×(-1140.9) ≈ 33 ± 30 kJ/mol

Na2Te + Li2Te ⟶ 2 NaLiTe
Formation energies (kJ/mol): Na2Te -321.5; Li2Te -347.7; NaLiTe -340.4.
ΔE = 2×(-340.4) − 1×(-321.5) − 1×(-347.7) ≈ -12 ± 17 kJ/mol

BaS + NiS ⟶ BaNiS2
Formation energies (kJ/mol): BaS -473.4; NiS -91.8; BaNiS2 -554.6.
ΔE = 1×(-554.6) − 1×(-473.4) − 1×(-91.8) ≈ 11 ± 9 kJ/mol

2 Be3N2 + Ca3N2 ⟶ 3 CaBe2N2
Formation energies (kJ/mol): Be3N2 -600.99; Ca3N2 -406.76; CaBe2N2 -601.42.
ΔE = 3×(-601.42) − 2×(-600.99) − 1×(-406.76) ≈ -196 ± 50 kJ/mol

Nb2O5 + 7 Li2O ⟶ 2 Li7NbO6
Formation energies (kJ/mol): Nb2O5 -1919; Li2O -601; Li7NbO6 -3199.
ΔE = 2×(-3199) − 1×(-1919) − 7×(-601) = -272 ± 40 kJ/mol

5 Na2O + 4 ZnO ⟶ Na10Zn4O9
Formation energies (kJ/mol): Na2O -414.0; ZnO -352.3; Na10Zn4O9 -3599.2.
ΔE = 1×(-3599.2) − 5×(-414.0) − 4×(-352.3) ≈ -120 ± 40 kJ/mol

2 CuO + SO3 ⟶ Cu2SO5
Formation energies (kJ/mol): CuO -155.3; SO3 -468.2; Cu2SO5 -931.7.
ΔE = 1×(-931.7) − 2×(-155.3) − 1×(-468.2) ≈ -153 ± 18 kJ/mol

BaS + 2 SnS2 ⟶ BaSn2S5
Formation energies (kJ/mol): BaS -473; SnS2 -149; BaSn2S5 -812.
ΔE = 1×(-812) − 1×(-473) − 2×(-149) = -41 ± 18 kJ/mol

3 LaN + 2 BN → La3B2N5   -90 ± 30 kJ/mol
NaF + SmF3 → NaSmF4   -13 ± 4 kJ/mol
As2O5 + 3 CaO → Ca3As2O8   -476 ± 20 kJ/mol
5 AuF3 + 2 LaF3 → La2Au5F21   -104 ± 20 kJ/mol
2 BaI2 + RbI → RbBa2I5   -8 ± 6 kJ/mol
5 MgO + H2O → Mg5H2O6   -5 ± 40 kJ/mol
MnO2 + 6 NiO → Ni6MnO8   -40 ± 20 kJ/mol
GeBr2 + KBr → KGeBr3   -11 ± 4 kJ/mol
BaO + 2 H2O → BaH4O3   -108 ± 20 kJ/mol
CuO + Gd2O3 → CuGd2O4   -15 ± 11 kJ/mol

BaTe + Sm2Te3 = BaSm2Te4   -8 ± 20 kJ/mol
3 AlCl3 + YCl3 = YAl3Cl12   24 ± 11 kJ/mol
PdCl2 + BaCl2 = BaPdCl4   4 ± 4 kJ/mol
CoCl2 + 3 RbCl = Rb3CoCl5   -35 ± 6 kJ/mol
MoO3 + Sm2O3 = Sm2MoO6   -153 ± 14 kJ/mol
5 MoO3 + 2 Li2O = Li4Mo5O17   -383 ± 40 kJ/mol

2 P2O5 + ZnO -> ZnP4O11
Formation energies (kcal/mol): P2O5 -363.7; ZnO -84.2; ZnP4O11 -858.3.
ΔE = 1×(-858.3) − 2×(-363.7) − 1×(-84.2) ≈ -47 ± 6 kcal/mol

Sb2S3 + 5 Ag2S -> 2 Ag5SbS4
Formation energies (kcal/mol): Sb2S3 -35; Ag2S -7; Ag5SbS4 -40.
ΔE = 2×(-40) − 1×(-35) − 5×(-7) = -10 ± 11 kcal/mol

3 Ag2Se + K2Se -> 2 KAg3Se2
Formation energies (kcal/mol): Ag2Se -10; K2Se -89; KAg3Se2 -70.
ΔE = 2×(-70) − 3×(-10) − 1×(-89) = -21 ± 8 kcal/mol

5 AuF3 + 2 HoF3 -> Ho2Au5F21
Formation energies (kcal/mol): AuF3 -88.5; HoF3 -407.1; Ho2Au5F21 -1280.0.
ΔE = 1×(-1280.0) − 5×(-88.5) − 2×(-407.1) ≈ -23 ± 5 kcal/mol

SrO + 2 H2O -> SrH4O3
Formation energies (kcal/mol): SrO -142; H2O -77; SrH4O3 -316.
ΔE = 1×(-316) − 1×(-142) − 2×(-77) = -20 ± 6 kcal/mol

2 MgO + 5 CuO -> Mg2Cu5O7
Formation energies (kcal/mol): MgO -144.3; CuO -37.1; Mg2Cu5O7 -465.5.
ΔE = 1×(-465.5) − 2×(-144.3) − 5×(-37.1) ≈ 9 ± 5 kcal/mol

GeO2 + 2 CuO -> Cu2GeO4
Formation energies (kcal/mol): GeO2 -139; CuO -37; Cu2GeO4 -213.
ΔE = 1×(-213) − 1×(-139) − 2×(-37) = 0 ± 3 kcal/mol

3 P2O5 + In2O3 -> 2 InP3O9
Formation energies (kcal/mol): P2O5 -363.7; In2O3 -222.0; InP3O9 -716.9.
ΔE = 2×(-716.9) − 3×(-363.7) − 1×(-222.0) ≈ -121 ± 10 kcal/mol

LaCl3 + SrCl2 -> SrLaCl5
Formation energies (kcal/mol): LaCl3 -257; SrCl2 -200; SrLaCl5 -452.
ΔE = 1×(-452) − 1×(-257) − 1×(-200) = 5 ± 1.2 kcal/mol

Nd2Te3 + Cs2Te -> 2 CsNdTe2
Formation energies (kcal/mol): Nd2Te3 -199; Cs2Te -85; CsNdTe2 -153.
ΔE = 2×(-153) − 1×(-199) − 1×(-85) = -22 ± 6 kcal/mol

Ga2O3 + 3 K2O -> 2 K3GaO3
Formation energies (kcal/mol): Ga2O3 -262.62; K2O -83.67; K3GaO3 -302.11.
ΔE = 2×(-302.11) − 1×(-262.62) − 3×(-83.67) ≈ -91 ± 5 kcal/mol

SnF4 + TlF3 -> TlSnF7
Formation energies (kcal/mol): SnF4 -298; TlF3 -175; TlSnF7 -481.
ΔE = 1×(-481) − 1×(-298) − 1×(-175) = -8 ± 1.5 kcal/mol

Li3N + 2 Si3N4 -> 3 LiSi2N3
Formation energies (kcal/mol): Li3N -40; Si3N4 -202; LiSi2N3 -179.
ΔE = 3×(-179) − 1×(-40) − 2×(-202) = -93 ± 14 kcal/mol

2 Na2Se + 3 CdSe -> Na4Cd3Se5
Formation energies (kcal/mol): Na2Se -87.7; CdSe -34.7; Na4Cd3Se5 -286.9.
ΔE = 1×(-286.9) − 2×(-87.7) − 3×(-34.7) ≈ -7 ± 8 kcal/mol

MnS + 2 Y2S3 -> Y4MnS7   0.21 ± 0.3 eV
2 WO3 + 3 BaO -> Ba3W2O9   -6.08 ± 0.2 eV
CaO + 2 MoO3 -> CaMo2O7   -0.69 ± 0.17 eV
Gd2O3 + 4 WO3 -> Gd2W4O15   -1.17 ± 0.3 eV